Relaxed crystal structure (computed, machine-learned potential, ±0.03 eV/atom)

### LiFe5TiO8
Space group P1 (No. 1), 15 atoms in the conventional cell
Cell: a = 5.945 Å, b = 6.051 Å, c = 6.083 Å, α = 119.81 °, β = 118.67 °, γ = 90.09 °
Li ×1 at 0.0717 0.3516 0.2077; neighbours 4 O at 1.75–1.93 Å
Ti ×1 at 0.5476 0.5288 0.5567; neighbours 6 O at 1.89–2.21 Å, 1 Fe at 2.72 Å
Fe ×1 at 0.1576 0.8960 0.2930; neighbours 4 O at 1.90–1.95 Å
Fe ×1 at 0.8672 0.1019 0.7021; neighbours 4 O at 1.91–2.09 Å
Fe ×1 at 0.0307 0.5574 0.6137; neighbours 5 O at 1.94–2.18 Å, 1 Ti at 2.72 Å
Fe ×1 at 0.5135 0.0178 0.0117; neighbours 6 O at 1.96–2.22 Å
Fe ×1 at 0.5134 0.4941 0.0115; neighbours 6 O at 1.96–2.22 Å
O ×1 at 0.3022 0.7747 0.0495; neighbours 4 Fe at 1.90–2.10 Å
O ×1 at 0.7668 0.7485 0.9965; neighbours 1 Ti at 1.93 Å, 3 Fe at 1.95–2.22 Å
O ×1 at 0.2593 0.2836 0.5154; neighbours 1 Li at 1.92 Å, 3 Fe at 1.94–2.19 Å, 1 Ti at 2.10 Å
O ×1 at 0.2593 0.7306 0.5149; neighbours 1 Li at 1.93 Å, 3 Fe at 1.94–2.20 Å, 1 Ti at 2.10 Å
O ×1 at 0.7189 0.2388 0.9769; neighbours 1 Li at 1.75 Å, 3 Fe at 1.96–2.07 Å
O ×1 at 0.2758 0.2770 0.0541; neighbours 1 Li at 1.79 Å, 3 Fe at 2.09–2.12 Å, 1 Ti at 2.21 Å
O ×1 at 0.7384 0.7218 0.4983; neighbours 1 Ti at 1.89 Å, 3 Fe at 1.91–2.14 Å
O ×1 at 0.7379 0.2775 0.4980; neighbours 1 Ti at 1.89 Å, 3 Fe at 1.91–2.14 Å
Volume 158.1 Å³ per formula unit, formation energy −1.810 eV/atom

Relaxed crystal structure (±0.7 kcal/mol per atom)

### Li2Fe2TiO5
Space group Cc (No. 9), 40 atoms in the conventional cell
Cell: a = 5.031 Å, b = 14.761 Å, c = 5.029 Å, β = 108.23 °
Li ×4 at 0.0512 0.7511 0.0005
Li ×4 at 0.0426 0.9475 0.9963
Ti ×4 at 0.0580 0.8528 0.5017
Fe ×4 at 0.0523 0.6517 0.5049
Fe ×4 at 0.0446 0.4538 0.4938
O ×4 at 0.7999 0.7490 0.2505
O ×4 at 0.3031 0.6472 0.2303
O ×4 at 0.2881 0.8486 0.2610
O ×4 at 0.3228 0.5564 0.7634
O ×4 at 0.7877 0.5541 0.2476
Volume 88.7 Å³ per formula unit, formation energy -521 kcal/mol